Crystal structures (calculated, machine-learned potential, ±0.03 eV/atom)

### FeTi2P2O10
Space group P2_1/c (No. 14), 30 atoms in the conventional cell
Cell: a = 7.349 Å, b = 7.356 Å, c = 7.372 Å, β = 119.71 °
Ti ×4; neighbours 6 O at 1.72–2.23 Å
Fe ×2; neighbours 6 O at 2.08–2.11 Å
P ×4; neighbours 4 O at 1.52–1.54 Å
O ×4; neighbours 1 P at 1.52 Å, 1 Ti at 1.90 Å
O ×4; neighbours 2 Ti at 1.72–2.23 Å, 1 Fe at 2.09 Å
O ×4; neighbours 1 P at 1.54 Å, 1 Ti at 2.05 Å, 1 Fe at 2.11 Å
O ×4; neighbours 1 P at 1.53 Å, 1 Fe at 2.08 Å, 1 Ti at 2.09 Å
O ×4; neighbours 1 P at 1.52 Å, 1 Ti at 1.91 Å
Volume 173.0 Å³ per formula unit, formation energy -2.745 eV/atom

---

### MgV6O5F19
Space group P1 (No. 1), 31 atoms in the conventional cell
Cell: a = 5.368 Å, b = 5.412 Å, c = 14.107 Å, α = 100.94 °, β = 90.22 °, γ = 90.65 °
Mg ×1; neighbours 5 F at 1.87–2.03 Å
V ×1; neighbours 2 O at 1.60–2.44 Å, 4 F at 1.78–1.99 Å
V ×1; neighbours 1 O at 1.67 Å, 5 F at 1.74–2.15 Å
V ×1; neighbours 2 O at 1.59–2.16 Å, 4 F at 1.73–2.29 Å
V ×1; neighbours 2 O at 1.58–2.21 Å, 4 F at 1.71–1.89 Å
V ×1; neighbours 5 F at 1.69–1.98 Å, 1 O at 1.85 Å
V ×1; neighbours 2 O at 1.59–2.20 Å, 4 F at 1.73–2.24 Å
O ×1; neighbours 2 V at 1.59–2.20 Å
O ×1; neighbours 2 V at 1.59–2.16 Å
O ×1; neighbours 2 V at 1.58–2.44 Å
O ×1; neighbours 2 V at 1.60–2.21 Å
O ×1; neighbours 2 V at 1.67–1.85 Å
F ×1; neighbours 2 V at 1.88–1.99 Å
F ×1; neighbours 2 V at 1.77–2.24 Å
F ×1; neighbours 1 Mg at 1.87 Å, 1 V at 1.94 Å
F ×1; neighbours 1 V at 1.74 Å
F ×1; neighbours 1 V at 1.73 Å
F ×1; neighbours 1 Mg at 1.91 Å, 1 V at 1.92 Å
F ×1; neighbours 1 V at 1.74 Å
F ×1; neighbours 1 V at 1.71 Å
F ×1; neighbours 2 V at 1.89–1.97 Å
F ×1; neighbours 2 V at 1.98–2.15 Å, 1 Mg at 2.03 Å
F ×1; neighbours 2 V at 1.77–2.29 Å
F ×1; neighbours 1 V at 1.89 Å, 1 Mg at 1.90 Å
F ×1; neighbours 1 V at 1.69 Å
F ×1; neighbours 1 V at 1.73 Å
F ×1; neighbours 1 V at 1.86 Å, 1 Mg at 1.98 Å
F ×1; neighbours 1 V at 1.74 Å
F ×1; neighbours 1 V at 1.78 Å
F ×1; neighbours 2 V at 1.87–1.99 Å
F ×1; neighbours 2 V at 1.91–1.96 Å
Volume 402.3 Å³ per formula unit, formation energy -2.793 eV/atom

Crystal structures (±0.7 kcal/mol per atom)

### BaCaI4
Space group P2_1/c (No. 14), 24 atoms in the conventional cell
Cell: a = 8.300 Å, b = 7.985 Å, c = 17.014 Å, β = 107.60 °
Ba ×4 at 0.2764 0.0296 0.8379; neighbours 7 I at 3.46–3.61 Å
Ca ×4 at 0.1844 0.3228 0.5893; neighbours 5 I at 3.02–3.11 Å
I ×4 at 0.9459 0.1510 0.6665; neighbours 1 Ca at 3.02 Å, 2 Ba at 3.48–3.53 Å
I ×4 at 0.0612 0.6847 0.5897; neighbours 2 Ca at 3.07–3.11 Å, 1 Ba at 3.61 Å
I ×4 at 0.4423 0.3728 0.7607; neighbours 1 Ca at 3.08 Å, 2 Ba at 3.49 Å
I ×4 at 0.4675 0.2501 0.5166; neighbours 1 Ca at 3.02 Å, 2 Ba at 3.46–3.53 Å
Volume 268.7 Å³ per formula unit, formation energy -260 kcal/mol

### Sr2MgGdRuO6
Space group P1 (No. 1), 11 atoms in the conventional cell
Cell: a = 5.510 Å, b = 5.656 Å, c = 5.701 Å, α = 111.41 °, β = 100.35 °, γ = 105.86 °
Sr ×1 at 0.6559 0.3870 0.2761; neighbours 7 O at 2.32–3.18 Å
Sr ×1 at 0.3226 0.6155 0.7667; neighbours 7 O at 2.47–3.03 Å
Gd ×1 at 0.0042 0.1485 0.0059; neighbours 6 O at 2.23–2.49 Å
Mg ×1 at 0.0016 0.9603 0.4603; neighbours 6 O at 1.97–2.27 Å
Ru ×1 at 0.5042 0.9852 0.4967; neighbours 6 O at 2.03–2.22 Å
O ×1 at 0.1351 0.6264 0.3130; neighbours 1 Mg at 2.15 Å, 1 Ru at 2.19 Å, 1 Gd at 2.43 Å, 2 Sr at 2.55–2.64 Å
O ×1 at 0.8686 0.2962 0.6884; neighbours 1 Ru at 2.05 Å, 1 Mg at 2.27 Å, 1 Gd at 2.34 Å, 2 Sr at 2.50–2.72 Å
O ×1 at 0.7215 0.7948 0.6283; neighbours 1 Ru at 2.03 Å, 1 Mg at 2.14 Å, 1 Gd at 2.24 Å, 2 Sr at 2.32–2.54 Å
O ×1 at 0.3162 0.0964 0.8133; neighbours 1 Mg at 2.13 Å, 1 Ru at 2.22 Å, 1 Gd at 2.23 Å, 3 Sr at 2.56–3.03 Å
O ×1 at 0.2818 0.1746 0.3661; neighbours 1 Mg at 1.97 Å, 1 Ru at 2.04 Å, 1 Gd at 2.26 Å, 2 Sr at 2.33–2.61 Å
O ×1 at 0.6884 0.9151 0.1851; neighbours 1 Mg at 2.00 Å, 1 Ru at 2.17 Å, 3 Sr at 2.47–3.18 Å, 1 Gd at 2.49 Å
Volume 151.2 Å³ per formula unit, formation energy -648 kcal/mol

### Ca12Al14O33
Space group I-4 (No. 82), 118 atoms in the conventional cell
Cell: a = 11.972 Å, c = 11.878 Å
Ca ×4 at 0.5000 0.5000 0.6802; neighbours 5 O at 2.14–2.46 Å
Ca ×8 at 0.6108 0.7472 0.1227; neighbours 6 O at 2.31–2.55 Å
Ca ×8 at 0.1354 0.7546 0.1230; neighbours 6 O at 2.35–2.49 Å
Ca ×4 at 0.0000 0.5000 0.0147; neighbours 6 O at 2.34–2.47 Å
Al ×2 at 0.5000 0.0000 0.2500; neighbours 4 O at 1.73 Å
Al ×2 at 0.0000 0.0000 0.5000; neighbours 4 O at 1.74 Å
Al ×8 at 0.8739 0.7496 0.1256; neighbours 4 O at 1.74 Å
Al ×8 at 0.0183 0.7306 0.8926; neighbours 4 O at 1.72–1.77 Å
Al ×8 at 0.7308 0.5164 0.1434; neighbours 4 O at 1.73–1.78 Å
O ×8 at 0.2792 0.3461 0.5725; neighbours 2 Al at 1.74–1.77 Å, 2 Ca at 2.35–2.41 Å
O ×8 at 0.5973 0.9421 0.1589; neighbours 2 Al at 1.73–1.77 Å, 2 Ca at 2.38–2.47 Å
O ×8 at 0.9407 0.1064 0.4202; neighbours 2 Al at 1.74 Å, 1 Ca at 2.31 Å
O ×8 at 0.9643 0.8082 0.2234; neighbours 2 Al at 1.74–1.76 Å, 2 Ca at 2.39–2.45 Å
O ×8 at 0.1936 0.9313 0.1934; neighbours 1 Al at 1.72 Å, 3 Ca at 2.33–2.46 Å
O ×8 at 0.7886 0.6472 0.1842; neighbours 2 Al at 1.74–1.78 Å, 2 Ca at 2.35–2.55 Å
O ×8 at 0.1822 0.5674 0.0634; neighbours 1 Al at 1.73 Å, 3 Ca at 2.40–2.42 Å
O ×8 at 0.9628 0.6920 0.0250; neighbours 2 Al at 1.74–1.77 Å, 2 Ca at 2.34–2.49 Å
O ×2 at 0.5000 0.5000 0.5000; neighbours 2 Ca at 2.14 Å
Volume 851.2 Å³ per formula unit, formation energy -4663 kcal/mol

### Ca2YNbO6
Space group Fm-3m (No. 225), 40 atoms in the conventional cell
Cell: a = 8.241 Å
Ca ×8 at 0.7500 0.2500 0.2500; neighbours 12 O at 2.92 Å
Y ×4 at 0.5000 0.0000 0.0000; neighbours 6 O at 2.16 Å
Nb ×4 at 0.0000 0.0000 0.0000; neighbours 6 O at 1.96 Å
O ×24 at 0.2624 0.5000 0.0000; neighbours 1 Nb at 1.96 Å, 1 Y at 2.16 Å, 4 Ca at 2.92 Å
Volume 139.9 Å³ per formula unit, formation energy -741 kcal/mol
Same arrangement of atoms: K2InSbBr6, Rb2KLuCl6, Na2LiInCl6, K2NaAsCl6

### NdCO4
Space group P-6 (No. 174), 108 atoms in the conventional cell
Cell: a = 12.373 Å, c = 9.640 Å
Nd ×6 at 0.5636 0.7846 0.2593; neighbours 10 O at 2.41–3.10 Å
Nd ×6 at 0.8956 0.4492 0.2436; neighbours 10 O at 2.41–3.12 Å
Nd ×6 at 0.8817 0.7704 0.2439; neighbours 11 O at 2.41–3.33 Å
C ×3 at 0.8407 0.3097 0.5000; neighbours 3 O at 1.28–1.29 Å
C ×3 at 0.4433 0.8714 0.5000; neighbours 3 O at 1.28 Å
C ×3 at 0.8043 0.8339 0.5000; neighbours 3 O at 1.28 Å
C ×3 at 0.7583 0.5374 0.0000; neighbours 3 O at 1.28 Å
C ×3 at 0.1089 0.9031 0.0000; neighbours 3 O at 1.28 Å
C ×3 at 0.5102 0.8666 0.0000; neighbours 3 O at 1.28 Å
O ×3 at 0.8451 0.4164 0.5000; neighbours 1 C at 1.29 Å, 2 Nd at 2.53 Å
O ×6 at 0.8402 0.2607 0.3833; neighbours 1 C at 1.28 Å, 2 Nd at 2.48–2.52 Å
O ×3 at 0.5000 0.8080 0.5000; neighbours 1 C at 1.29 Å, 2 Nd at 2.51 Å
O ×6 at 0.4867 0.5844 0.3841; neighbours 1 C at 1.28 Å, 3 Nd at 2.48–3.10 Å
O ×3 at 0.9053 0.8285 0.5000; neighbours 1 C at 1.28 Å, 2 Nd at 2.55 Å
O ×6 at 0.7549 0.8343 0.3839; neighbours 1 C at 1.28 Å, 3 Nd at 2.44–3.33 Å
O ×3 at 0.8322 0.3612 0.0000; neighbours 1 C at 1.28 Å, 2 Nd at 2.54 Å
O ×6 at 0.8176 0.5706 0.1155; neighbours 1 C at 1.28 Å, 3 Nd at 2.48–3.12 Å
O ×3 at 0.8537 0.8302 0.0000; neighbours 1 C at 1.29 Å, 2 Nd at 2.54 Å
O ×6 at 0.0790 0.8443 0.1158; neighbours 1 C at 1.28 Å, 3 Nd at 2.47–3.12 Å
O ×3 at 0.5140 0.7646 0.0000; neighbours 1 C at 1.29 Å, 2 Nd at 2.56 Å
O ×6 at 0.5095 0.9159 0.1161; neighbours 1 C at 1.28 Å, 2 Nd at 2.44–2.47 Å
O ×2 at 0.3333 0.6667 0.2456; neighbours 3 Nd at 2.47 Å
O ×2 at 0.6667 0.3333 0.2524; neighbours 3 Nd at 2.45 Å
O ×2 at 0.0000 0.0000 0.2522; neighbours 3 Nd at 2.46 Å
O ×6 at 0.0059 0.3405 0.1873; neighbours 3 Nd at 2.41–2.44 Å
O ×6 at 0.9940 0.6666 0.3114; neighbours 3 Nd at 2.41–2.43 Å
Volume 71.0 Å³ per formula unit, formation energy -319 kcal/mol

### SbP4O12
Space group P1 (No. 1), 34 atoms in the conventional cell
Cell: a = 6.954 Å, b = 7.236 Å, c = 8.607 Å, α = 90.79 °, β = 90.29 °, γ = 90.86 °
Sb ×1 at 0.7402 0.7488 0.2834; neighbours 7 O at 1.96–2.10 Å
Sb ×1 at 0.2489 0.2404 0.7744; neighbours 5 O at 2.10–2.44 Å
P ×1 at 0.9906 0.4033 0.1045; neighbours 4 O at 1.47–1.59 Å
P ×1 at 0.0048 0.6171 0.5837; neighbours 4 O at 1.46–1.58 Å
P ×1 at 0.9154 0.8963 0.8173; neighbours 4 O at 1.45–1.61 Å
P ×1 at 0.6034 0.4342 0.0191; neighbours 4 O at 1.46–1.61 Å
P ×1 at 0.5633 0.9105 0.6185; neighbours 4 O at 1.47–1.59 Å
P ×1 at 0.4482 0.0828 0.1269; neighbours 4 O at 1.48–1.60 Å
P ×1 at 0.4070 0.5720 0.5018; neighbours 4 O at 1.45–1.59 Å
P ×1 at 0.0732 0.0853 0.3176; neighbours 4 O at 1.45–1.61 Å
O ×1 at 0.9727 0.2204 0.2032; neighbours 2 P at 1.57–1.59 Å
O ×1 at 0.9779 0.8975 0.2759; neighbours 1 P at 1.54 Å, 1 Sb at 1.96 Å
O ×1 at 0.9450 0.5631 0.2110; neighbours 1 P at 1.50 Å, 1 Sb at 2.07 Å
O ×1 at 0.9130 0.7681 0.9454; neighbours 1 P at 1.45 Å
O ×1 at 0.8151 0.3681 0.9922; neighbours 2 P at 1.57 Å
O ×1 at 0.8332 0.6125 0.4735; neighbours 1 P at 1.52 Å, 1 Sb at 2.03 Å
O ×1 at 0.6997 0.9391 0.7599; neighbours 2 P at 1.55–1.61 Å
O ×1 at 0.6697 0.9308 0.4665; neighbours 1 P at 1.51 Å, 1 Sb at 2.10 Å
O ×1 at 0.6106 0.6236 0.0945; neighbours 1 P at 1.51 Å, 1 Sb at 2.05 Å
O ×1 at 0.6138 0.9609 0.1734; neighbours 1 P at 1.52 Å, 1 Sb at 2.02 Å
O ×1 at 0.5267 0.2906 0.1472; neighbours 2 P at 1.60 Å
O ×1 at 0.5055 0.4183 0.8685; neighbours 1 P at 1.46 Å, 1 Sb at 2.32 Å
O ×1 at 0.4921 0.6378 0.3495; neighbours 1 P at 1.52 Å, 1 Sb at 1.98 Å
O ×1 at 0.4945 0.7007 0.6350; neighbours 2 P at 1.58 Å
O ×1 at 0.3917 0.0250 0.6399; neighbours 1 P at 1.47 Å, 1 Sb at 2.18 Å
O ×1 at 0.4211 0.3779 0.5414; neighbours 1 P at 1.45 Å
O ×1 at 0.3717 0.0546 0.9674; neighbours 1 P at 1.48 Å, 1 Sb at 2.32 Å
O ×1 at 0.2899 0.0645 0.2560; neighbours 2 P at 1.57–1.61 Å
O ×1 at 0.1719 0.4045 0.0184; neighbours 1 P at 1.47 Å
O ×1 at 0.1914 0.6368 0.4800; neighbours 2 P at 1.58 Å
O ×1 at 0.0715 0.1493 0.4779; neighbours 1 P at 1.45 Å
O ×1 at 0.0112 0.4664 0.6948; neighbours 1 P at 1.46 Å, 1 Sb at 2.44 Å
O ×1 at 0.0057 0.0840 0.8381; neighbours 1 P at 1.50 Å, 1 Sb at 2.10 Å
O ×1 at 0.0095 0.8145 0.6627; neighbours 2 P at 1.57–1.60 Å
Volume 216.5 Å³ per formula unit, formation energy -845 kcal/mol